Crystal structures (computed, from a machine-learned potential, ±0.05 eV/atom)

SrMg14Cd
Space group Amm2 (No. 38), 32 atoms in the conventional cell
Cell: a = 10.423 Å, b = 6.467 Å, c = 11.482 Å
Sr ×2; neighbours 2 Cd at 3.24 Å, 10 Mg at 3.28–3.35 Å
Mg ×2; neighbours 12 Mg at 3.15–3.30 Å
Mg ×2; neighbours 12 Mg at 3.15–3.34 Å
Mg ×4; neighbours 2 Cd at 3.06–3.53 Å, 8 Mg at 3.13–3.33 Å, 2 Sr at 3.28–3.31 Å
Mg ×4; neighbours 12 Mg at 3.11–3.34 Å
Mg ×8; neighbours 10 Mg at 3.14–3.37 Å, 1 Cd at 3.26 Å, 1 Sr at 3.35 Å
Mg ×4; neighbours 11 Mg at 3.11–3.37 Å, 1 Sr at 3.30 Å
Mg ×4; neighbours 1 Cd at 3.15 Å, 11 Mg at 3.18–3.33 Å
Cd ×2; neighbours 10 Mg at 3.06–3.53 Å, 2 Sr at 3.24 Å
Volume 387.0 Å³ per formula unit, formation energy 0.022 eV/atom

---

MgCdTe2
Space group I-42d (No. 122), 16 atoms in the conventional cell
Cell: a = 6.433 Å, c = 12.886 Å
Mg ×4; neighbours 4 Te at 2.77 Å
Cd ×4; neighbours 4 Te at 2.81 Å
Te ×8; neighbours 2 Mg at 2.77 Å, 2 Cd at 2.81 Å
Volume 133.3 Å³ per formula unit, formation energy -0.797 eV/atom
Same arrangement of atoms: CuInSe2, TlCuSe2, CuGaTe2, AlFeN2

---

MgCdTe2
Space group P-4m2 (No. 115), 4 atoms in the conventional cell
Cell: a = 4.559 Å, c = 6.416 Å
Mg ×1; neighbours 4 Te at 2.77 Å
Cd ×1; neighbours 4 Te at 2.81 Å
Te ×2; neighbours 2 Mg at 2.77 Å, 2 Cd at 2.81 Å
Volume 133.3 Å³ per formula unit, formation energy -0.797 eV/atom
Same arrangement of atoms: In2AsSe, AlBN2, BC2N, CdSnAs2

---

Mg14TiCd
Space group P-6m2 (No. 187), 16 atoms in the conventional cell
Cell: a = 6.325 Å, c = 10.106 Å
Mg ×3; neighbours 10 Mg at 3.10–3.20 Å, 2 Ti at 3.16 Å
Mg ×3; neighbours 10 Mg at 3.14–3.18 Å, 2 Cd at 3.16 Å
Mg ×6; neighbours 1 Ti at 3.07 Å, 10 Mg at 3.07–3.25 Å, 1 Cd at 3.11 Å
Mg ×2; neighbours 12 Mg at 3.10–3.16 Å
Ti ×1; neighbours 12 Mg at 3.07–3.16 Å
Cd ×1; neighbours 12 Mg at 3.11–3.16 Å
Volume 350.1 Å³ per formula unit, formation energy 0.027 eV/atom
Same arrangement of atoms: Mg14LaAl, Mg14NbGa, KMg14W, Mg14CoSi

---

Mg2CdTl
Space group I4/mmm (No. 139), 8 atoms in the conventional cell
Cell: a = 4.571 Å, c = 8.394 Å
Mg ×4; neighbours 4 Cd at 3.10 Å, 4 Tl at 3.10 Å, 4 Mg at 3.23 Å
Tl ×2; neighbours 8 Mg at 3.10 Å, 4 Cd at 3.23 Å
Cd ×2; neighbours 8 Mg at 3.10 Å, 4 Tl at 3.23 Å
Volume 87.7 Å³ per formula unit, formation energy -0.078 eV/atom
Same arrangement of atoms: LiNiCu2, VRh2Sn, Mg2RhHg, Mg2ZnGa

---

MgTmCd2
Space group Fm-3m (No. 225), 16 atoms in the conventional cell
Cell: a = 7.067 Å
Tm ×4; neighbours 8 Cd at 3.06 Å, 6 Mg at 3.53 Å
Mg ×4; neighbours 8 Cd at 3.06 Å, 6 Tm at 3.53 Å
Cd ×8; neighbours 4 Mg at 3.06 Å, 4 Tm at 3.06 Å, 6 Cd at 3.53 Å
Volume 88.2 Å³ per formula unit, formation energy -0.297 eV/atom
Same arrangement of atoms: V2MnRu, Ti2TcCo, LiSc2Co, TiNi2In